Relaxed crystal structures (computed, from a machine-learned potential, ±0.05 eV per atom)

### AgCe3SiSe7
Space group P6_3 (No. 173), 24 atoms in the conventional cell
Cell: a = 10.680 Å, c = 5.997 Å
Ce ×6 at 0.3577 0.2323 0.2414; neighbours 8 Se at 2.99–3.18 Å
Si ×2 at 0.6667 0.3333 0.8290; neighbours 4 Se at 2.24–2.28 Å
Ag ×2 at 0.0000 0.0000 0.6862; neighbours 3 Se at 2.54 Å
Se ×6 at 0.1089 0.5867 0.4773; neighbours 1 Si at 2.28 Å, 3 Ce at 2.99–3.18 Å
Se ×6 at 0.2694 0.1759 0.7287; neighbours 1 Ag at 2.54 Å, 4 Ce at 3.02–3.18 Å
Se ×2 at 0.6667 0.3333 0.4555; neighbours 1 Si at 2.24 Å, 3 Ce at 3.18 Å
Volume 296.2 Å³ per formula unit, formation energy -19.50 eV per formula unit
Same arrangement of atoms: CuY3GeSe7, CuSm3SiS7, AgNd3SiSe7, AgCe3GeS7

### CeAgSi
Space group P-6m2 (No. 187), 3 atoms in the conventional cell
Cell: a = 4.367 Å, c = 4.083 Å
Ce ×1 at 0.3333 0.6667 0.0000; neighbours 6 Ag at 3.24 Å, 6 Si at 3.24 Å, 8 Ce at 4.08–4.37 Å
Si ×1 at 0.6667 0.3333 0.5000; neighbours 3 Ag at 2.52 Å, 6 Ce at 3.24 Å
Ag ×1 at 0.0000 0.0000 0.5000; neighbours 3 Si at 2.52 Å, 6 Ce at 3.24 Å
Volume 67.4 Å³ per formula unit, formation energy -1.51 eV per formula unit
Same arrangement of atoms: GdPtP, BeTiB, DyPtP, LuPtP

### CeAg2Si2
Space group I4/mmm (No. 139), 10 atoms in the conventional cell
Cell: a = 4.222 Å, c = 10.608 Å
Ce ×2 at 0.5000 0.5000 0.5000; neighbours 8 Si at 3.20 Å, 8 Ag at 3.39 Å, 4 Ce at 4.22 Å
Si ×4 at 0.5000 0.5000 0.1095; neighbours 1 Si at 2.32 Å, 4 Ag at 2.58 Å, 4 Ce at 3.20 Å
Ag ×4 at 0.5000 0.0000 0.2500; neighbours 4 Si at 2.58 Å, 4 Ag at 2.99 Å, 4 Ce at 3.39 Å
Volume 94.6 Å³ per formula unit, formation energy -2.28 eV per formula unit
Same arrangement of atoms: PuMn2Si2, BaMg2Si2, YPd2P2, ScNi2Si2